# Median bond lengths in relaxed crystals (calculated, from a machine-learned potential)

bond    neighbours  average length, median (Å)  average length, middle 80% (Å)  crystals  example
P(V)–F  6           1.60                        1.60–1.61                       7         KPF6

* * *

# Relaxed crystal structures (±5 kJ/mol per atom)

P2O3F4
Space group Pcca (No. 54), 36 atoms in the conventional cell
Cell: a = 12.183 Å, b = 6.410 Å, c = 6.358 Å
P ×8 at 0.6009 0.3090 0.1215; neighbours 2 O at 1.44–1.57 Å, 2 F at 1.52 Å
O ×8 at 0.6117 0.5293 0.0829; neighbours 1 P at 1.44 Å
O ×4 at 0.5000 0.2264 0.2500; neighbours 2 P at 1.57 Å
F ×8 at 0.5932 0.1694 0.9293; neighbours 1 P at 1.52 Å
F ×8 at 0.6954 0.2062 0.2372; neighbours 1 P at 1.52 Å
Volume 124.1 Å³ per formula unit, formation energy -2239 kJ/mol

SmH5P3NO10
Space group P-1 (No. 2), 40 atoms in the conventional cell
Cell: a = 6.963 Å, b = 7.732 Å, c = 8.572 Å, α = 73.23 °, β = 73.71 °, γ = 82.50 °
Sm ×2 at 0.2275 0.6315 0.0084; neighbours 8 O at 2.35–2.57 Å
P ×2 at 0.3275 0.3091 0.8416; neighbours 4 O at 1.49–1.62 Å
P ×2 at 0.1462 0.0379 0.1377; neighbours 4 O at 1.49–1.59 Å
P ×2 at 0.3274 0.2280 0.3116; neighbours 4 O at 1.49–1.61 Å
H ×2 at 0.3094 0.1971 0.5750; neighbours 1 O at 1.00 Å
H ×2 at 0.2003 0.8218 0.5833; neighbours 1 N at 1.02 Å
H ×2 at 0.1471 0.6092 0.6275; neighbours 1 N at 1.02 Å
H ×2 at 0.3435 0.6939 0.4626; neighbours 1 N at 1.03 Å
H ×2 at 0.1074 0.7538 0.4514; neighbours 1 N at 1.02 Å
N ×2 at 0.1994 0.7188 0.5308; neighbours 4 H at 1.02–1.03 Å
O ×2 at 0.4117 0.3014 0.6636; neighbours 1 P at 1.49 Å
O ×2 at 0.4635 0.3705 0.9239; neighbours 1 P at 1.52 Å, 2 Sm at 2.38–2.57 Å
O ×2 at 0.1328 0.4274 0.8704; neighbours 1 P at 1.53 Å, 2 Sm at 2.47 Å
O ×2 at 0.2768 0.1039 0.9492; neighbours 2 P at 1.59–1.62 Å
O ×2 at 0.0437 0.8491 0.8373; neighbours 1 P at 1.49 Å, 1 Sm at 2.38 Å
O ×2 at 0.1345 0.8385 0.1737; neighbours 1 P at 1.49 Å, 1 Sm at 2.35 Å
O ×2 at 0.2802 0.0636 0.2503; neighbours 2 P at 1.58–1.61 Å
O ×2 at 0.4515 0.7532 0.7435; neighbours 1 P at 1.49 Å, 1 Sm at 2.37 Å
O ×2 at 0.1980 0.3916 0.2544; neighbours 1 P at 1.50 Å, 1 Sm at 2.35 Å
O ×2 at 0.2519 0.1436 0.5056; neighbours 1 H at 1.00 Å, 1 P at 1.56 Å
Volume 211.8 Å³ per formula unit, formation energy -4138 kJ/mol

SrMg6Fe
Space group Pm (No. 6), 8 atoms in the conventional cell
Cell: a = 5.507 Å, b = 4.930 Å, c = 7.245 Å, β = 93.29 °
Sr ×1 at 0.6796 0.0000 0.4638; neighbours 2 Fe at 3.34–3.38 Å, 14 Mg at 3.36–4.14 Å
Mg ×1 at 0.6845 0.0000 0.9996; neighbours 2 Fe at 2.93–3.28 Å, 8 Mg at 3.02–3.14 Å, 2 Sr at 3.36–3.88 Å
Mg ×1 at 0.1778 0.0000 0.8031; neighbours 1 Fe at 2.86 Å, 8 Mg at 3.06–3.26 Å, 2 Sr at 3.58–3.80 Å
Mg ×1 at 0.8935 0.5000 0.1913; neighbours 6 Mg at 2.84–3.03 Å, 2 Fe at 2.88 Å, 2 Sr at 3.41 Å
Mg ×1 at 0.3678 0.5000 0.0561; neighbours 8 Mg at 2.84–3.44 Å, 2 Fe at 2.92 Å, 2 Sr at 4.14 Å
Mg ×1 at 0.2325 0.5000 0.5133; neighbours 5 Mg at 2.90–3.44 Å, 2 Fe at 3.37 Å, 4 Sr at 3.52–3.92 Å
Mg ×1 at 0.8003 0.5000 0.7752; neighbours 7 Mg at 3.03–3.22 Å, 2 Sr at 3.38 Å
Fe ×1 at 0.1641 0.0000 0.1976; neighbours 9 Mg at 2.86–3.37 Å, 2 Sr at 3.34–3.38 Å
Volume 196.4 Å³ per formula unit, formation energy 139 kJ/mol